Lowest-energy products of mixtures of solids, 0 K (computed)

LuBr3 + Hg: no products of lower energy found
4 ZnS + 3 Sm -> 4 Zn + Sm3S4   -849 ± 40 kJ/mol
TaCl5 + CCl3: no products of lower energy found
Hg2I2 + 2 Tl -> 2 Hg + 2 TlI   -132 ± 11 kJ/mol
3 MnS + 2 Np -> 3 Mn + Np2S3   -332 ± 70 kJ/mol
AgF + RuF4: no products of lower energy found
CaSe + Lu: no products of lower energy found
TcBr4 + DyBr3: no products of lower energy found

LuI3 + Th: no products of lower energy found
LuN + TbN: no products of lower energy found
3 CoI2 + 2 Er -> 3 Co + 2 ErI3   -9.34 ± 0.2 eV

WBr4 + AgBr: no products of lower energy found
RuBr3 + RbBr: no products of lower energy found
AcI3 + Rh: no products of lower energy found
As2O3 + Bi: no products of lower energy found

BaTe + Li: no products of lower energy found
SmBr3 + NaBr: no products of lower energy found
AlBr3 + RhBr3: no products of lower energy found
Pm2Se3 + Er2Se3: no products of lower energy found
NdCl3 + DyCl3: no products of lower energy found
3 MoSe2 + 4 Dy → 3 Mo + 2 Dy2Se3   -342 ± 11 kcal/mol
SiTe2 + Rb2Te → Si + Rb2Te3   -18 ± 5 kcal/mol
Er2S3 + Pb: no products of lower energy found
2 LaF3 + 3 Ca → 2 La + 3 CaF2   -59 ± 5 kcal/mol
3 Hg2F2 + 2 Bi → 6 Hg + 2 BiF3   -87 ± 6 kcal/mol

3 AsCl5 + 5 Cr → 3 As + 5 CrCl3   −18.04 ± 0.5 eV
Hg2Cl2 + Os: no products of lower energy found
Zn3N2 + HoN: no products of lower energy found
P2Se5 + 5 Sr → 2 P + 5 SrSe   −23.54 ± 0.5 eV
3 TcO2 + 4 Ga → 3 Tc + 2 Ga2O3   −8.84 ± 0.3 eV
CrI3 + PmI3: no products of lower energy found
Bi2Se3 + Sm2Se3: no products of lower energy found
Sb2S3 + 3 GeS → 2 Sb + 3 GeS2   −0.61 ± 0.4 eV

GaCl3 + HfCl4: no products of lower energy found
MnTe + Sc2Te3: no products of lower energy found
In2O3 + 2 Sc → 2 In + Sc2O3   -10.30 ± 0.14 eV
LaBr3 + CuBr2: no products of lower energy found
12 GeBr2 + 4 HBr → 5 Ge + 2 H2 + 7 GeBr4   -1.98 ± 2 eV
3 PdBr2 + 5 SnBr2 → 4 SnBr4 + Pd3Sn   -1.73 ± 0.17 eV
LaBr3 + 3 Cs → La + 3 CsBr   -3.27 ± 0.14 eV
5 As2O3 + 9 SrO → 4 As + 3 Sr3As2O8   -13.88 ± 0.8 eV